# MnS2O8 polymorphs (computed, machine-learned potential, ±1.7 kcal/mol)

A) R3, 131.4 Å³ per formula unit, relative energy 0.0 kcal/mol
   Mn: 6 O at 1.85–1.93 Å
   S: 4 O at 1.40–1.52 Å
   O: 1 S at 1.40–1.52 Å, 0 to 1 Mn at 1.85–1.93 Å

B) R3, 128.9 Å³ per formula unit, relative energy 0.2 kcal/mol
   Mn: 6 O at 1.85–1.92 Å
   S: 4 O at 1.40–1.52 Å
   O: 1 S at 1.40–1.52 Å, 0 to 1 Mn at 1.85–1.92 Å


# MnSO5 polymorphs (±7 meV/atom)

1) C2/c, 76.2 Å³ per formula unit, relative energy 0 meV/atom; a = 6.419 Å, b = 7.817 Å, c = 6.709 Å, β = 115.1 °
   Mn (0.000, 0.500, 0.000): 6 O at 1.79–1.94 Å
   S (0.000, 0.829, 0.250): 4 O at 1.47 Å
   O (0.500, 0.920, 0.250): 2 Mn at 1.79 Å
   O (0.898, 0.723, 0.368): 1 S at 1.47 Å, 1 Mn at 1.94 Å
   O (0.821, 0.939, 0.090): 1 S at 1.47 Å, 1 Mn at 1.94 Å
2) P-1, 79.2 Å³ per formula unit, relative energy 0 meV/atom; a = 4.973 Å, b = 5.317 Å, c = 6.702 Å, α = 106.4 °, β = 104.9 °, γ = 99.9 °
   Mn (0.500, 0.000, 0.500): 6 O at 1.76–2.15 Å
   Mn (0.500, 0.000, 0.000): 6 O at 1.82–1.92 Å
   S (0.160, 0.324, 0.246): 4 O at 1.44–1.49 Å
   O (0.592, 0.931, 0.258): 2 Mn at 1.76–1.82 Å
   O (0.381, 0.314, 0.131): 1 S at 1.49 Å, 1 Mn at 1.92 Å
   O (0.173, 0.139, 0.372): 1 S at 1.46 Å, 1 Mn at 2.00 Å
   O (0.208, 0.602, 0.383): 1 S at 1.44 Å, 1 Mn at 2.15 Å
   O (0.873, 0.235, 0.072): 1 S at 1.49 Å, 1 Mn at 1.91 Å


# MnSO6 polymorphs (±5 kJ/mol)

a) P2_1/c, 91.2 Å³ per formula unit, relative energy 0.0 kJ/mol; a = 6.031 Å, b = 7.758 Å, c = 9.503 Å, β = 124.9 °
   Mn (0.727, 0.713, 0.796): 6 O at 1.57–2.22 Å
   S (0.168, 0.641, 0.724): 4 O at 1.44–1.50 Å
   O (0.949, 0.650, 0.545): 1 S at 1.44 Å, 1 Mn at 2.22 Å
   O (0.081, 0.701, 0.835): 1 S at 1.49 Å, 1 Mn at 1.95 Å
   O (0.719, 0.967, 0.723): 1 S at 1.46 Å, 1 Mn at 2.07 Å
   O (0.392, 0.764, 0.771): 1 S at 1.50 Å, 1 Mn at 1.94 Å
   O (0.778, 0.553, 0.911): 1 Mn at 1.57 Å
   O (0.574, 0.651, 0.603): 1 Mn at 1.58 Å
b) P2_1/c, 113.1 Å³ per formula unit, relative energy 6.4 kJ/mol; a = 5.416 Å, b = 11.827 Å, c = 8.399 Å, β = 122.8 °
   Mn (0.620, 0.167, 0.181): 4 O at 1.56–1.81 Å
   S (0.864, 0.365, 0.093): 4 O at 1.41–1.56 Å
   O (0.786, 0.480, 0.046): 1 S at 1.41 Å
   O (0.134, 0.334, 0.261): 1 S at 1.42 Å
   O (0.397, 0.693, 0.911): 1 S at 1.56 Å, 1 Mn at 1.81 Å
   O (0.136, 0.802, 0.570): 1 S at 1.56 Å, 1 Mn at 1.80 Å
   O (0.318, 0.130, 0.147): 1 Mn at 1.56 Å
   O (0.236, 0.917, 0.891): 1 Mn at 1.57 Å


# MnSb polymorphs (±1.3 kJ/mol)

a) P6_3/mmc, 41.9 Å³ per formula unit, relative energy 0.0 kJ/mol; a = 4.108 Å, c = 5.733 Å
   Mn (0.000, 0.000, 0.000): 6 Sb at 2.77 Å, 2 Mn at 2.87 Å
   Sb (0.667, 0.333, 0.750): 6 Mn at 2.77 Å

b) Fm-3m, 44.4 Å³ per formula unit, relative energy 19.8 kJ/mol; a = 5.622 Å
   Mn (0.000, 0.500, 0.500): 6 Sb at 2.81 Å
   Sb (0.500, 0.000, 0.000): 6 Mn at 2.81 Å

c) Pm-3m, 41.1 Å³ per formula unit, relative energy 60.5 kJ/mol; a = 3.452 Å
   Mn (0.500, 0.500, 0.500): 8 Sb at 2.99 Å, 6 Mn at 3.45 Å
   Sb (0.000, 0.000, 0.000): 8 Mn at 2.99 Å

d) F-43m, 59.4 Å³ per formula unit, relative energy 76.4 kJ/mol; a = 6.192 Å
   Mn (0.500, 0.500, 0.000): 4 Sb at 2.68 Å
   Sb (0.250, 0.750, 0.750): 4 Mn at 2.68 Å